## MgNi2Fe3SbP6O24 polymorphs (computed, from a machine-learned potential, ±20 kJ/mol)

1) R3, 455.7 Å³ per formula unit, energy above the lowest 170.1 kJ/mol; a = 8.519 Å, c = 21.750 Å
   Mg: 6 O at 2.02–2.18 Å
   Fe: 6 O at 1.92–2.12 Å
   Ni: 6 O at 1.98–2.28 Å
   Sb: 3 O at 2.03 Å
   P: 4 O at 1.50–1.61 Å
   O: 1 P at 1.50–1.61 Å, 0 to 1 Fe at 1.92–2.12 Å, 0 to 1 Ni at 1.98–2.28 Å, 0 to 1 Sb at 2.03 Å, 0 to 1 Mg at 2.02–2.18 Å
2) R3, 442.4 Å³ per formula unit, energy above the lowest 95.5 kJ/mol; a = 8.581 Å, c = 20.816 Å
   Mg: 6 O at 2.01–2.15 Å
   Fe: 6 O at 1.91–2.14 Å, 0 to 1 Fe at 2.48 Å
   Ni: 6 O at 2.10–2.18 Å
   Sb: 6 O at 1.91–2.00 Å
   P: 4 O at 1.50–1.59 Å
   O: 1 P at 1.50–1.59 Å, 0 to 2 Fe at 1.91–2.14 Å, 0 to 1 Mg at 2.01–2.15 Å, 0 to 1 Ni at 2.10–2.18 Å, 0 to 1 Sb at 1.91–2.00 Å
3) R3, 450.2 Å³ per formula unit, energy above the lowest 276.4 kJ/mol; a = 8.564 Å, c = 21.261 Å
   Mg: 6 O at 2.01–2.07 Å
   Fe: 6 O at 1.92–2.18 Å
   Ni: 6 O at 2.03–2.28 Å
   Sb: 6 O at 2.01–2.19 Å
   P: 4 O at 1.50–1.61 Å
   O: 1 P at 1.50–1.61 Å, 0 to 1 Fe at 1.92–2.18 Å, 0 to 1 Ni at 2.03–2.28 Å, 0 to 1 Mg at 2.01–2.07 Å, 0 to 1 Sb at 2.01–2.19 Å
4) P1, 433.5 Å³ per formula unit, energy above the lowest 109.6 kJ/mol; a = 8.330 Å, b = 8.371 Å, c = 8.445 Å, α = 61.5 °, β = 61.6 °, γ = 62.4 °
   Mg: 6 O at 1.99–2.34 Å
   Fe: 6 O at 1.90–2.28 Å
   Ni: 6 O at 2.00–2.34 Å
   Sb: 6 O at 1.89–2.02 Å
   P: 4 O at 1.48–1.64 Å
   O: 1 P at 1.48–1.64 Å, 0 to 1 Fe at 1.90–2.28 Å, 0 to 1 Ni at 2.00–2.34 Å, 0 to 1 Sb at 1.89–2.02 Å, 0 to 1 Mg at 1.99–2.34 Å
5) P1, 439.8 Å³ per formula unit, energy above the lowest 0.0 kJ/mol; a = 8.351 Å, b = 8.446 Å, c = 8.474 Å, α = 61.7 °, β = 61.8 °, γ = 61.9 °
   Mg: 6 O at 2.00–2.22 Å
   Fe: 6 O at 1.92–2.32 Å
   Ni: 6 O at 2.03–2.25 Å
   Sb: 6 O at 1.91–1.98 Å
   P: 4 O at 1.48–1.62 Å
   O: 1 P at 1.48–1.62 Å, 0 to 1 Fe at 1.92–2.32 Å, 0 to 1 Ni at 2.03–2.25 Å, 0 to 1 Mg at 2.00–2.22 Å, 0 to 1 Sb at 1.91–1.98 Å
6) R3, 442.9 Å³ per formula unit, energy above the lowest 89.8 kJ/mol; a = 8.582 Å, c = 20.833 Å
   Mg: 6 O at 2.01–2.09 Å
   Fe: 6 O at 1.91–2.19 Å, 0 to 1 Fe at 2.49 Å
   Ni: 6 O at 2.09–2.22 Å
   Sb: 6 O at 1.90–1.99 Å
   P: 4 O at 1.50–1.59 Å
   O: 1 P at 1.50–1.59 Å, 0 to 2 Fe at 1.91–2.19 Å, 0 to 1 Mg at 2.01–2.09 Å, 0 to 1 Ni at 2.09–2.22 Å, 0 to 1 Sb at 1.90–1.99 Å

## MgNi2La2O6 polymorphs (±7 kJ/mol)

A) R3, 148.4 Å³ per formula unit, energy above the lowest 142.7 kJ/mol
   La: 6 O at 2.35–2.54 Å
   La: 6 O at 2.41–2.49 Å
   Mg: 3 O at 1.90 Å
   Ni: 3 O at 1.85 Å
   Ni: 6 O at 2.09–2.17 Å
   O: 1 Mg at 1.90 Å, 1 Ni at 2.09 Å, 2 La at 2.35–2.49 Å
   O: 2 Ni at 1.85–2.17 Å, 2 La at 2.41–2.54 Å
B) C2/m, 133.4 Å³ per formula unit, energy above the lowest 0.0 kJ/mol
   La: 9 O at 2.31–3.29 Å
   Mg: 6 O at 1.96–2.19 Å
   Ni: 6 O at 1.99–2.12 Å
   Ni: 4 O at 1.91 Å
   O: 2 Ni at 1.91–2.12 Å, 1 Mg at 1.96 Å, 3 La at 2.45–3.29 Å
   O: 1 Ni at 1.99 Å, 1 Mg at 2.19 Å, 3 La at 2.31–2.77 Å

## MgNi2Mn2O6 polymorphs (±1.7 kcal/mol)

a) P-1, 108.8 Å³ per formula unit, relative energy 0.0 kcal/mol
   Mg: 6 O at 2.02–2.05 Å
   Mn: 6 O at 1.88–2.49 Å
   Ni: 6 O at 2.00–2.37 Å
   O: 2 Mn at 1.96–2.17 Å, 2 Ni at 2.01–2.22 Å, 1 Mg at 2.05 Å
   O: 2 Mn at 1.91–1.98 Å, 2 Ni at 2.03–2.37 Å, 1 Mg at 2.03 Å
   O: 2 Mn at 1.88–2.49 Å, 2 Ni at 2.00–2.11 Å, 1 Mg at 2.02 Å
b) P-1, 108.0 Å³ per formula unit, relative energy 1.1 kcal/mol
   Mg: 6 O at 1.97–2.11 Å
   Mn: 6 O at 1.89–2.44 Å
   Ni: 6 O at 2.02–2.19 Å
   O: 1 Mg at 1.97 Å, 2 Mn at 1.99–2.12 Å, 2 Ni at 2.02–2.19 Å
   O: 2 Mn at 1.89–2.44 Å, 1 Mg at 2.02 Å, 2 Ni at 2.02–2.09 Å
   O: 2 Mn at 1.93–2.02 Å, 2 Ni at 2.08–2.18 Å, 1 Mg at 2.11 Å

## MgNi2Mn4O8 polymorphs (±10 kJ/mol)

a) C2, 163.8 Å³ per formula unit, relative energy 89.4 kJ/mol
   Mg: 4 O at 1.92–2.01 Å
   Mn: 4 to 6 O at 1.94–2.59 Å
   Ni: 5 O at 1.94–2.19 Å
   O: 2 to 4 Mn at 1.94–2.59 Å, 0 to 2 Ni at 1.94–2.19 Å, 0 to 1 Mg at 1.92–2.01 Å
b) C2/m, 157.4 Å³ per formula unit, relative energy 1.4 kJ/mol
   Mg: 6 O at 2.08 Å
   Mn: 4 to 6 O at 1.88–2.30 Å
   Ni: 6 O at 1.96–2.15 Å
   O: 2 to 3 Mn at 1.88–2.30 Å, 0 to 1 Mg at 2.08 Å, 1 to 2 Ni at 1.96–2.15 Å
c) C2, 162.2 Å³ per formula unit, relative energy 81.6 kJ/mol
   Mg: 6 O at 1.97–2.24 Å
   Mn: 4 to 6 O at 1.92–2.56 Å, 0 to 2 Ni at 2.51 Å
   Ni: 5 O at 1.94–2.19 Å, 1 Mn at 2.51 Å
   O: 1 to 4 Mn at 1.92–2.56 Å, 0 to 2 Ni at 1.94–2.19 Å, 0 to 1 Mg at 1.97–2.24 Å
d) P1, 154.2 Å³ per formula unit, relative energy 24.0 kJ/mol
   Mg: 6 O at 2.06–2.17 Å
   Mn: 6 O at 1.90–2.54 Å, 0 to 2 Mn at 2.53–2.55 Å
   Ni: 6 O at 2.02–2.36 Å
   O: 2 to 4 Mn at 1.90–2.54 Å, 0 to 2 Ni at 2.02–2.36 Å, 0 to 1 Mg at 2.06–2.17 Å
e) C2/m, 157.5 Å³ per formula unit, relative energy 0.0 kJ/mol
   Mg: 6 O at 2.06–2.14 Å
   Mn: 4 to 6 O at 1.89–2.23 Å
   Ni: 6 O at 1.97–2.26 Å
   O: 2 to 3 Mn at 1.89–2.23 Å, 1 to 2 Ni at 1.97–2.26 Å, 0 to 1 Mg at 2.06–2.14 Å

## MgNi2O4 polymorphs (±1.1 kcal/mol)

A) I4_1/amd, 68.9 Å³ per formula unit, energy above the lowest 0.8 kcal/mol
   Mg: 4 O at 1.95 Å
   Ni: 6 O at 1.88–2.10 Å
   O: 3 Ni at 1.88–2.10 Å, 1 Mg at 1.95 Å

B) I4_1/a, 68.6 Å³ per formula unit, energy above the lowest 0.0 kcal/mol
   Mg: 4 O at 1.96 Å
   Ni: 6 O at 1.88–2.10 Å
   O: 3 Ni at 1.88–2.10 Å, 1 Mg at 1.96 Å

C) Pnma, 61.6 Å³ per formula unit, energy above the lowest 8.3 kcal/mol
   Mg: 8 O at 2.12–2.41 Å
   Ni: 6 O at 1.87–1.95 Å
   Ni: 6 O at 1.92–2.05 Å
   O: 3 Ni at 1.94–2.01 Å, 2 Mg at 2.12 Å
   O: 3 Ni at 1.87–1.92 Å, 2 Mg at 2.32–2.41 Å
   O: 3 Ni at 1.88–1.95 Å, 2 Mg at 2.27 Å
   O: 3 Ni at 1.89–2.05 Å, 2 Mg at 2.16 Å

D) P-1, 71.4 Å³ per formula unit, energy above the lowest 26.2 kcal/mol
   Mg: 5 O at 2.01–2.06 Å
   Ni: 5 O at 1.83–1.95 Å
   Ni: 6 O at 1.85–2.11 Å
   O: 3 Ni at 1.83–1.85 Å
   O: 3 Ni at 1.85–1.98 Å, 1 Mg at 2.06 Å
   O: 2 Ni at 1.94 Å, 2 Mg at 2.01 Å
   O: 3 Ni at 1.91–2.11 Å, 2 Mg at 2.03 Å

## MgNi2O5 polymorphs (±5 kJ/mol)

A) P-1, 80.4 Å³ per formula unit, relative energy 0.0 kJ/mol
   Mg: 7 O at 1.98–2.22 Å
   Ni: 6 O at 1.82–2.26 Å
   Ni: 6 O at 1.84–2.29 Å
   O: 2 Ni at 1.82–1.84 Å, 2 Mg at 1.98 Å
   O: 3 Ni at 1.87–2.04 Å, 1 Mg at 2.13 Å
   O: 3 Ni at 1.84–2.01 Å
   O: 1 O at 1.51 Å, 2 Ni at 1.97–2.29 Å, 2 Mg at 2.21–2.22 Å
   O: 1 O at 1.51 Å, 2 Ni at 1.97–2.26 Å, 2 Mg at 2.19–2.20 Å

B) Cmcm, 103.6 Å³ per formula unit, relative energy 62.0 kJ/mol
   Mg: 6 O at 1.95–2.13 Å
   Ni: 5 O at 1.89–1.98 Å
   O: 2 Ni at 1.89 Å, 2 Mg at 1.95 Å
   O: 3 Ni at 1.91–1.94 Å, 1 Mg at 2.09 Å
   O: 1 O at 1.34 Å, 1 Ni at 1.98 Å, 1 Mg at 2.13 Å